Relaxed crystal structures (calculated, ±1.2 kcal/mol per atom)

SrIrN2
Space group P4/nmm (No. 129), 8 atoms in the conventional cell, origin choice 2
Cell: a = 3.887 Å, c = 7.783 Å
Sr ×2 at 0.7500 0.7500 0.1632; neighbours 9 N at 2.49–3.26 Å
Ir ×2 at 0.7500 0.7500 0.5928; neighbours 5 N at 1.95–2.07 Å
N ×2 at 0.7500 0.2500 0.5000; neighbours 4 Ir at 2.07 Å, 4 Sr at 3.26 Å
N ×2 at 0.7500 0.7500 0.8431; neighbours 1 Ir at 1.95 Å, 5 Sr at 2.49–2.75 Å
Volume 58.8 Å³ per formula unit, formation energy 19 kcal/mol
Same arrangement of atoms: BaHfN2, BaZrN2, BaSnN2, SrTiN2

---

Ba3Fe2P4O12F10
Space group C2/c (No. 15), 124 atoms in the conventional cell
Cell: a = 13.178 Å, b = 4.523 Å, c = 33.754 Å, β = 100.30 °
Ba ×4 at 0.0000 0.8787 0.7500; neighbours 6 O at 2.63–2.81 Å, 2 F at 2.89 Å
Ba ×8 at 0.0693 0.3617 0.8765; neighbours 5 O at 2.54–3.14 Å, 4 F at 2.61–3.00 Å
Fe ×8 at 0.8230 0.1158 0.8864; neighbours 4 O at 1.93–2.06 Å, 2 F at 1.94 Å
P ×8 at 0.8565 0.6187 0.9536; neighbours 2 O at 1.48 Å, 2 F at 1.53 Å
P ×8 at 0.7991 0.6235 0.8209; neighbours 3 O at 1.47–1.53 Å, 1 F at 1.56 Å
O ×8 at 0.8531 0.7597 0.7911; neighbours 1 P at 1.47 Å, 1 Ba at 2.63 Å
O ×8 at 0.7511 0.8386 0.8474; neighbours 1 P at 1.53 Å, 1 Fe at 1.94 Å, 1 Ba at 2.75 Å
O ×8 at 0.8610 0.3854 0.8470; neighbours 1 P at 1.53 Å, 1 Fe at 1.93 Å, 1 Ba at 2.75 Å
O ×8 at 0.0398 0.3789 0.7999; neighbours 3 Ba at 2.54–2.81 Å
O ×8 at 0.7883 0.8489 0.9316; neighbours 1 P at 1.48 Å, 1 Fe at 2.06 Å, 1 Ba at 3.14 Å
O ×8 at 0.9003 0.3815 0.9313; neighbours 1 P at 1.48 Å, 1 Fe at 2.05 Å, 1 Ba at 3.14 Å
F ×8 at 0.1941 0.8123 0.8896; neighbours 1 Fe at 1.94 Å, 2 Ba at 2.61–2.97 Å
F ×8 at 0.9463 0.7664 0.9816; neighbours 1 P at 1.53 Å
F ×8 at 0.7024 0.4519 0.7988; neighbours 1 P at 1.56 Å, 1 Ba at 2.89 Å
F ×8 at 0.7995 0.4796 0.9846; neighbours 1 P at 1.53 Å
F ×8 at 0.9548 0.9151 0.8897; neighbours 1 Fe at 1.94 Å, 2 Ba at 2.61–3.00 Å
Volume 494.8 Å³ per formula unit, formation energy −1932 kcal/mol

---

KCdAu3C6N6
Space group P312 (No. 149), 17 atoms in the conventional cell
Cell: a = 6.726 Å, c = 8.338 Å
K ×1 at 0.3333 0.6667 0.0000; neighbours 6 N at 2.83 Å
Cd ×1 at 0.0000 0.0000 0.0000; neighbours 6 N at 2.32 Å
Au ×3 at 0.9933 0.4967 0.5000; neighbours 2 C at 1.98 Å, 2 Au at 3.30 Å
C ×6 at 0.6427 0.0038 0.2909; neighbours 1 N at 1.16 Å, 1 Au at 1.98 Å
N ×6 at 0.7248 0.9973 0.1698; neighbours 1 C at 1.16 Å, 1 Cd at 2.32 Å, 1 K at 2.83 Å
Volume 326.7 Å³ per formula unit, formation energy 72 kcal/mol

---

Tc3In
Space group I4/mmm (No. 139), 8 atoms in the conventional cell
Cell: a = 3.830 Å, c = 8.391 Å
In ×2 at 0.5000 0.5000 0.5000; neighbours 12 Tc at 2.71–2.84 Å
Tc ×4 at 0.0000 0.5000 0.2500; neighbours 8 Tc at 2.71–2.84 Å, 4 In at 2.84 Å
Tc ×2 at 0.5000 0.5000 0.0000; neighbours 4 In at 2.71 Å, 8 Tc at 2.84 Å
Volume 61.5 Å³ per formula unit, formation energy 20 kcal/mol
Same arrangement of atoms: Mg3Ru, Li3In, RhZn3, NiZn3

---

K2TlTiF6
Space group P-1 (No. 2), 10 atoms in the conventional cell
Cell: a = 6.048 Å, b = 6.114 Å, c = 6.265 Å, α = 63.25 °, β = 63.62 °, γ = 63.49 °
K ×2 at 0.2430 0.2249 0.2356; neighbours 7 F at 2.59–3.32 Å
Ti ×1 at 0.0000 0.0000 0.0000; neighbours 6 F at 1.93–2.00 Å
Tl ×1 at 0.5000 0.5000 0.5000; neighbours 6 F at 2.67–2.73 Å
F ×2 at 0.8008 0.1013 0.3127; neighbours 1 Ti at 2.00 Å, 3 K at 2.60–3.32 Å, 1 Tl at 2.71 Å
F ×2 at 0.3147 0.8167 0.1132; neighbours 1 Ti at 1.99 Å, 2 K at 2.59–2.73 Å, 1 Tl at 2.67 Å
F ×2 at 0.9059 0.6867 0.1713; neighbours 1 Ti at 1.93 Å, 2 K at 2.62–2.82 Å, 1 Tl at 2.73 Å
Volume 176.3 Å³ per formula unit, formation energy −698 kcal/mol

---

LiMg2Hg
Space group Fm-3m (No. 225), 16 atoms in the conventional cell
Cell: a = 6.687 Å
Li ×4 at 0.0000 0.0000 0.0000; neighbours 8 Mg at 2.90 Å
Mg ×8 at 0.2500 0.2500 0.2500; neighbours 4 Hg at 2.90 Å, 4 Li at 2.90 Å, 6 Mg at 3.34 Å
Hg ×4 at 0.5000 0.5000 0.5000; neighbours 8 Mg at 2.90 Å
Volume 74.8 Å³ per formula unit, formation energy −28 kcal/mol
Same arrangement of atoms: Ca2AuAs, Tm2CuGa, La2AgTl, Dy2OsZn

---

MgSm4Mo4O14
Space group Cm (No. 8), 46 atoms in the conventional cell
Cell: a = 12.389 Å, b = 6.984 Å, c = 7.893 Å, β = 123.48 °
Sm ×2 at 0.5188 0.0000 0.0178; neighbours 8 O at 2.33–2.64 Å
Sm ×2 at 0.9889 0.5000 0.4844; neighbours 8 O at 2.28–2.82 Å
Sm ×4 at 0.2618 0.7469 0.5550; neighbours 7 O at 2.24–2.44 Å
Mg ×2 at 0.1018 0.0000 0.8060; neighbours 5 O at 2.01–2.13 Å
Mo ×2 at 0.9939 0.0000 0.0275; neighbours 6 O at 2.03–2.12 Å
Mo ×4 at 0.7940 0.7987 0.0682; neighbours 5 O at 1.90–2.16 Å, 2 Mo at 2.61–2.81 Å
Mo ×2 at 0.9674 0.0000 0.3810; neighbours 5 O at 2.01–2.10 Å, 2 Mo at 2.61 Å
O ×2 at 0.1711 0.5000 0.9078; neighbours 2 Mo at 1.94 Å, 2 Sm at 2.47–2.82 Å
O ×4 at 0.8506 0.7873 0.3564; neighbours 2 Mo at 1.98–2.01 Å, 2 Sm at 2.37–2.46 Å
O ×4 at 0.0957 0.1956 0.6037; neighbours 1 Mg at 2.07 Å, 1 Mo at 2.10 Å, 2 Sm at 2.33–2.40 Å
O ×2 at 0.8953 0.5000 0.6644; neighbours 4 Sm at 2.24–2.33 Å
O ×2 at 0.9143 0.0000 0.7114; neighbours 1 Mg at 2.01 Å, 1 Mo at 2.12 Å, 2 Sm at 2.34 Å
O ×4 at 0.3723 0.2640 0.9202; neighbours 2 Mo at 1.90–2.07 Å, 2 Sm at 2.40–2.42 Å
O ×4 at 0.6181 0.3001 0.0233; neighbours 2 Mo at 2.09–2.12 Å, 1 Mg at 2.13 Å, 1 Sm at 2.42 Å
O ×2 at 0.1144 0.0000 0.3351; neighbours 2 Mo at 2.03 Å, 2 Sm at 2.44 Å
O ×2 at 0.1275 0.5000 0.3706; neighbours 4 Sm at 2.28–2.34 Å
O ×2 at 0.8468 0.5000 0.1152; neighbours 2 Mo at 2.16 Å, 2 Sm at 2.44–2.64 Å
Volume 284.8 Å³ per formula unit, formation energy −1446 kcal/mol

---

MgHg2Br6O6
Space group Cc (No. 9), 60 atoms in the conventional cell
Cell: a = 16.780 Å, b = 7.363 Å, c = 12.176 Å, β = 120.51 °
Mg ×4 at 0.0137 0.8687 0.2690; neighbours 5 O at 2.03–2.13 Å
Hg ×4 at 0.9178 0.7015 0.7194; neighbours 2 O at 2.04–2.51 Å, 1 Br at 2.42 Å
Hg ×4 at 0.1566 0.7785 0.8324; neighbours 3 O at 2.00–2.78 Å, 2 Br at 2.42–3.20 Å
Br ×4 at 0.2330 0.2919 0.8649; neighbours 2 O at 1.68–1.76 Å
Br ×4 at 0.2590 0.6356 0.6344; neighbours 1 O at 1.97 Å, 1 Br at 2.62 Å
Br ×4 at 0.9985 0.0648 0.4910; neighbours 2 O at 1.73–1.75 Å
Br ×4 at 0.0239 0.5238 0.1141; neighbours 1 O at 1.83 Å
Br ×4 at 0.3108 0.7484 0.8651; neighbours 1 Hg at 2.42 Å, 1 Br at 2.62 Å
Br ×4 at 0.2566 0.1235 0.6290; neighbours 2 Hg at 2.42–3.20 Å
O ×4 at 0.1504 0.8677 0.3207; neighbours 1 Br at 1.68 Å, 1 Mg at 2.05 Å, 1 Hg at 2.61 Å
O ×4 at 0.2134 0.4478 0.9586; neighbours 2 Br at 1.76–1.97 Å, 1 Hg at 2.78 Å
O ×4 at 0.0362 0.1497 0.3169; neighbours 2 Hg at 2.00–2.04 Å, 1 Mg at 2.13 Å
O ×4 at 0.9507 0.9672 0.0863; neighbours 1 Br at 1.73 Å, 1 Mg at 2.05 Å
O ×4 at 0.9958 0.8549 0.4227; neighbours 1 Br at 1.75 Å, 1 Mg at 2.04 Å
O ×4 at 0.9896 0.6003 0.2269; neighbours 1 Br at 1.83 Å, 1 Mg at 2.03 Å, 1 Hg at 2.51 Å
Volume 324.0 Å³ per formula unit, formation energy −134 kcal/mol